Crystal structures (computed, ±5 kJ/mol per atom)

### SmIrGe2
Space group Immm (No. 71), 32 atoms in the conventional cell
Cell: a = 4.301 Å, b = 8.831 Å, c = 16.007 Å
Sm ×4 at 0.0000 0.2565 0.5000; neighbours 4 Ir at 3.17 Å, 10 Ge at 3.28–3.37 Å, 6 Sm at 3.94–4.53 Å
Sm ×4 at 0.0000 0.5000 0.2935; neighbours 9 Ge at 2.95–3.44 Å, 6 Ir at 3.23 Å, 4 Sm at 3.94–4.30 Å
Ge ×4 at 0.5000 0.0000 0.4217; neighbours 2 Ir at 2.45 Å, 1 Ge at 2.51 Å, 5 Sm at 3.37–3.44 Å
Ge ×4 at 0.5000 0.5000 0.4232; neighbours 1 Ge at 2.46 Å, 2 Ir at 2.48 Å, 6 Sm at 2.99–3.28 Å
Ge ×8 at 0.5000 0.3461 0.1996; neighbours 3 Ir at 2.46–2.62 Å, 1 Ge at 2.72 Å, 4 Sm at 2.95–3.32 Å
Ir ×8 at 0.5000 0.2491 0.3542; neighbours 5 Ge at 2.45–2.62 Å, 5 Sm at 3.17–3.24 Å
Volume 76.0 Å³ per formula unit, formation energy -338 kJ/mol

---

### HoLuZn2
Space group Fm-3m (No. 225), 16 atoms in the conventional cell
Cell: a = 6.999 Å
Ho ×4 at 0.0000 0.0000 0.5000; neighbours 8 Zn at 3.03 Å, 6 Lu at 3.50 Å
Lu ×4 at 0.0000 0.0000 0.0000; neighbours 8 Zn at 3.03 Å, 6 Ho at 3.50 Å
Zn ×8 at 0.7500 0.7500 0.2500; neighbours 4 Lu at 3.03 Å, 4 Ho at 3.03 Å
Volume 85.7 Å³ per formula unit, formation energy -139 kJ/mol

---

### KSm3O6
Space group Cm (No. 8), 20 atoms in the conventional cell
Cell: a = 6.668 Å, b = 3.617 Å, c = 12.619 Å, β = 93.52 °
K ×2 at 0.0984 0.5000 0.7219; neighbours 7 O at 2.70–2.92 Å
Sm ×2 at 0.2555 0.0000 0.4850; neighbours 6 O at 2.36–2.57 Å
Sm ×2 at 0.3157 0.5000 0.9936; neighbours 9 O at 2.32–3.04 Å
Sm ×2 at 0.5387 0.0000 0.2232; neighbours 7 O at 2.16–3.02 Å
O ×2 at 0.4194 0.5000 0.5746; neighbours 3 Sm at 2.36–2.57 Å, 3 K at 2.81–2.92 Å
O ×2 at 0.5700 0.0000 0.4055; neighbours 4 Sm at 2.30–2.38 Å
O ×2 at 0.3626 0.5000 0.2346; neighbours 4 Sm at 2.16–3.04 Å
O ×2 at 0.2961 0.0000 0.8574; neighbours 1 O at 1.47 Å, 2 Sm at 2.49 Å, 3 K at 2.72–2.77 Å
O ×2 at 0.1573 0.0000 0.0804; neighbours 6 Sm at 2.39–3.02 Å
O ×2 at 0.4859 0.0000 0.9237; neighbours 1 O at 1.47 Å, 3 Sm at 2.32–2.34 Å, 1 K at 2.70 Å
Volume 151.9 Å³ per formula unit, formation energy -2867 kJ/mol

Crystal structure (±1.2 kcal/mol per atom)

### Mg14YGa
Space group Amm2 (No. 38), 32 atoms in the conventional cell
Cell: a = 10.270 Å, b = 6.257 Å, c = 11.312 Å
Y ×2 at 0.5000 0.5000 0.6761; neighbours 2 Ga at 3.13 Å, 10 Mg at 3.18–3.25 Å
Mg ×2 at 0.0000 0.5000 0.6675; neighbours 12 Mg at 3.13–3.24 Å
Mg ×2 at 0.0000 0.0000 0.6693; neighbours 12 Mg at 3.13–3.27 Å
Mg ×4 at 0.5000 0.7562 0.4266; neighbours 1 Ga at 3.04 Å, 8 Mg at 3.05–3.22 Å, 2 Y at 3.22–3.25 Å
Mg ×4 at 0.0000 0.7455 0.4171; neighbours 12 Mg at 3.07–3.30 Å
Mg ×8 at 0.2481 0.7496 0.5809; neighbours 10 Mg at 3.12–3.29 Å, 1 Ga at 3.15 Å, 1 Y at 3.21 Å
Mg ×4 at 0.2436 0.0000 0.3333; neighbours 11 Mg at 3.11–3.25 Å, 1 Y at 3.18 Å
Mg ×4 at 0.2660 0.5000 0.3255; neighbours 1 Ga at 3.05 Å, 11 Mg at 3.11–3.30 Å
Ga ×2 at 0.5000 0.0000 0.6588; neighbours 8 Mg at 3.04–3.15 Å, 2 Y at 3.13 Å
Volume 363.4 Å³ per formula unit, formation energy -15 kcal/mol